Relaxed crystal structure (calculated, from a machine-learned potential, ±0.05 eV/atom)

HoMnGa
Space group P-62m (No. 189), 9 atoms in the conventional cell
Cell: a = 7.726 Å, c = 3.403 Å
Ho ×3 at 0.6201 0.0000 0.5000; neighbours 5 Mn at 2.94–2.95 Å, 6 Ga at 3.07–3.15 Å, 6 Ho at 3.40–4.18 Å
Mn ×2 at 0.6667 0.3333 0.0000; neighbours 3 Ga at 2.76 Å, 6 Ho at 2.95 Å, 2 Mn at 3.40 Å
Mn ×1 at 0.0000 0.0000 0.5000; neighbours 6 Ga at 2.81 Å, 3 Ho at 2.94 Å, 2 Mn at 3.40 Å
Ga ×3 at 0.0000 0.2897 0.0000; neighbours 4 Mn at 2.76–2.81 Å, 6 Ho at 3.07–3.15 Å
Volume 58.6 Å³ per formula unit, formation energy -0.339 eV/atom